## Polymorphs of GdZr3F15 (calculated, machine-learned potential, ±7 meV/atom)

1) P-1, 250.7 Å³ per formula unit, relative energy 0 meV/atom
   Gd: 8 F at 2.25–2.34 Å
   Zr: 6 to 8 F at 1.98–2.30 Å
   F: 1 to 2 Zr at 1.98–2.30 Å, 0 to 1 Gd at 2.25–2.34 Å

2) C2/c, 250.9 Å³ per formula unit, relative energy 2 meV/atom
   Gd: 8 F at 2.25–2.32 Å
   Zr: 6 to 8 F at 1.98–2.30 Å
   F: 1 to 2 Zr at 1.98–2.30 Å, 0 to 1 Gd at 2.25–2.32 Å

---

## Polymorphs of Ge11N11O5 (±17 kJ/mol)

A) R3m, 277.8 Å³ per formula unit, energy above the lowest 16.1 kJ/mol; a = 5.820 Å, c = 28.416 Å
   Ge: 0 to 3 O at 1.89–2.10 Å, 3 to 6 N at 1.87–2.03 Å, 0 to 2 Ge at 2.82 Å
   N: 4 Ge at 1.87–2.03 Å
   O: 3 to 4 Ge at 1.89–2.10 Å
B) Cm, 277.3 Å³ per formula unit, energy above the lowest 0.0 kJ/mol; a = 10.102 Å, b = 5.778 Å, c = 10.059 Å, β = 109.2 °
   Ge: 0 to 3 O at 1.88–2.07 Å, 3 to 5 N at 1.87–2.02 Å, 0 to 2 Ge at 2.82–2.88 Å
   N: 4 Ge at 1.87–2.02 Å
   O: 3 to 4 Ge at 1.88–2.07 Å
C) Cm, 277.5 Å³ per formula unit, energy above the lowest 1.9 kJ/mol; a = 10.083 Å, b = 5.824 Å, c = 10.016 Å, β = 109.4 °
   Ge: 0 to 4 O at 1.88–2.09 Å, 2 to 6 N at 1.87–2.02 Å, 0 to 4 Ge at 2.84–2.88 Å
   N: 4 Ge at 1.87–2.02 Å
   O: 3 to 4 Ge at 1.88–2.09 Å